# Relaxed crystal structure (calculated, from a machine-learned potential, ±3 kJ/mol per atom)

Na9Ca5TaP6S3O36
Space group Cc (No. 9), 240 atoms in the conventional cell
Cell: a = 15.550 Å, b = 9.105 Å, c = 21.965 Å, β = 90.53 °
Na ×4 at 0.4983 0.1672 0.2515; neighbours 7 O at 2.37–2.86 Å
Na ×4 at 0.8227 0.1449 0.5915; neighbours 8 O at 2.26–2.99 Å
Na ×4 at 0.6655 0.6883 0.5996; neighbours 7 O at 2.30–2.65 Å
Na ×4 at 0.3443 0.6871 0.8991; neighbours 7 O at 2.34–2.90 Å
Na ×4 at 0.1600 0.1314 0.9072; neighbours 8 O at 2.28–2.96 Å
Na ×4 at 0.4759 0.1756 0.9192; neighbours 7 O at 2.21–2.92 Å
Na ×4 at 0.4969 0.4739 0.4875; neighbours 7 O at 2.45–2.82 Å
Na ×4 at 0.3330 0.0314 0.8312; neighbours 6 O at 2.38–2.66 Å
Na ×4 at 0.6509 0.9537 0.1711; neighbours 7 O at 2.30–3.02 Å
Ca ×4 at 0.4982 0.5300 0.3304; neighbours 7 O at 2.34–2.54 Å
Ca ×4 at 0.5044 0.5134 0.6667; neighbours 7 O at 2.20–3.08 Å
Ca ×4 at 0.3391 0.9900 0.6760; neighbours 6 O at 2.23–2.56 Å
Ca ×4 at 0.3308 0.9773 0.9914; neighbours 8 O at 2.33–3.11 Å
Ca ×4 at 0.6612 0.0054 0.0126; neighbours 7 O at 2.20–2.87 Å
Ta ×4 at 0.6710 0.9961 0.3280; neighbours 6 O at 1.94–1.99 Å
P ×4 at 0.3327 0.3308 0.2495; neighbours 4 O at 1.50–1.59 Å
P ×4 at 0.5090 0.8154 0.2593; neighbours 4 O at 1.51–1.60 Å
P ×4 at 0.6672 0.3172 0.2512; neighbours 4 O at 1.51–1.61 Å
P ×4 at 0.5099 0.8453 0.9069; neighbours 4 O at 1.50–1.59 Å
P ×4 at 0.6602 0.3008 0.9307; neighbours 4 O at 1.51–1.59 Å
P ×4 at 0.8126 0.8426 0.9286; neighbours 4 O at 1.51–1.59 Å
S ×4 at 0.1756 0.8517 0.5729; neighbours 4 O at 1.46–1.50 Å
S ×4 at 0.3435 0.3132 0.5711; neighbours 4 O at 1.47–1.48 Å
S ×4 at 0.4926 0.8168 0.5809; neighbours 4 O at 1.47 Å
O ×4 at 0.4219 0.4042 0.2526; neighbours 1 P at 1.54 Å, 2 Ca at 2.37–2.41 Å, 1 Na at 2.46 Å
O ×4 at 0.4629 0.8006 0.3192; neighbours 1 P at 1.51 Å, 2 Na at 2.21–2.55 Å, 1 Ca at 2.54 Å
O ×4 at 0.1268 0.8891 0.3060; neighbours 1 P at 1.51 Å, 1 Na at 2.28 Å, 1 Ca at 2.44 Å
O ×4 at 0.6043 0.6861 0.6973; neighbours 1 P at 1.53 Å, 1 Ca at 2.31 Å, 2 Na at 2.36–2.44 Å
O ×4 at 0.5234 0.3370 0.7337; neighbours 1 P at 1.51 Å, 2 Ca at 2.20–2.48 Å
O ×4 at 0.7860 0.1386 0.6906; neighbours 1 P at 1.50 Å, 2 Na at 2.26–2.30 Å
O ×4 at 0.2692 0.8865 0.5794; neighbours 1 S at 1.50 Å, 1 Na at 2.37 Å, 2 Ca at 2.49–2.56 Å
O ×4 at 0.3352 0.1628 0.5962; neighbours 1 S at 1.48 Å, 2 Ca at 2.36–2.63 Å, 1 Na at 2.65 Å
O ×4 at 0.4356 0.8216 0.6343; neighbours 1 S at 1.48 Å, 2 Ca at 2.34–3.08 Å, 2 Na at 2.55–2.75 Å
O ×4 at 0.4491 0.1239 0.0267; neighbours 1 S at 1.47 Å, 1 Ca at 2.40 Å, 1 Na at 2.45 Å
O ×4 at 0.3567 0.7055 0.0053; neighbours 1 S at 1.47 Å, 2 Na at 2.34–2.75 Å, 1 Ca at 2.53 Å
O ×4 at 0.1478 0.1037 0.0119; neighbours 1 S at 1.46 Å, 2 Na at 2.32–2.50 Å, 1 Ca at 3.11 Å
O ×4 at 0.5640 0.8774 0.9624; neighbours 1 P at 1.50 Å, 1 Ca at 2.20 Å, 1 Na at 2.96 Å
O ×4 at 0.6638 0.2579 0.9973; neighbours 1 P at 1.51 Å, 1 Na at 2.30 Å, 1 Ca at 2.32 Å
O ×4 at 0.7885 0.8932 0.9917; neighbours 1 P at 1.51 Å, 1 Ca at 2.28 Å, 1 Na at 2.28 Å
O ×4 at 0.7326 0.1209 0.3858; neighbours 1 P at 1.59 Å, 1 Ta at 1.95 Å, 1 Na at 2.57 Å
O ×4 at 0.6595 0.8528 0.3959; neighbours 1 P at 1.59 Å, 1 Ta at 1.99 Å, 1 Ca at 2.87 Å, 2 Na at 2.90–2.92 Å
O ×4 at 0.5599 0.0898 0.3501; neighbours 1 P at 1.59 Å, 1 Ta at 1.99 Å, 1 Na at 2.46 Å
O ×4 at 0.8906 0.0751 0.4055; neighbours 1 P at 1.52 Å, 1 Ca at 2.40 Å, 3 Na at 2.50–2.65 Å
O ×4 at 0.5775 0.6195 0.4136; neighbours 1 P at 1.52 Å, 1 Ca at 2.34 Å, 3 Na at 2.45–2.62 Å
O ×4 at 0.4980 0.3188 0.3963; neighbours 1 P at 1.52 Å, 3 Na at 2.39–2.57 Å, 1 Ca at 2.41 Å
O ×4 at 0.1305 0.9366 0.6194; neighbours 1 S at 1.46 Å, 1 Ca at 2.34 Å, 1 Na at 2.40 Å
O ×4 at 0.4167 0.3939 0.5970; neighbours 1 S at 1.47 Å, 1 Ca at 2.31 Å, 2 Na at 2.71–2.82 Å
O ×4 at 0.5125 0.6599 0.5713; neighbours 1 S at 1.48 Å, 3 Na at 2.47–2.99 Å, 1 Ca at 2.49 Å
O ×4 at 0.2548 0.1228 0.7361; neighbours 1 P at 1.51 Å, 1 Ca at 2.23 Å, 1 Na at 2.55 Å
O ×4 at 0.4689 0.0740 0.7160; neighbours 1 P at 1.52 Å, 1 Ca at 2.32 Å, 2 Na at 2.37–3.02 Å
O ×4 at 0.3455 0.8329 0.7616; neighbours 1 P at 1.53 Å, 1 Ca at 2.36 Å, 2 Na at 2.38 Å
O ×4 at 0.4231 0.9226 0.9090; neighbours 1 P at 1.52 Å, 1 Ca at 2.37 Å, 3 Na at 2.41–2.48 Å
O ×4 at 0.2399 0.8864 0.9124; neighbours 1 P at 1.52 Å, 1 Ca at 2.38 Å, 3 Na at 2.45–2.66 Å
O ×4 at 0.3214 0.1763 0.9246; neighbours 1 P at 1.52 Å, 1 Ca at 2.33 Å, 3 Na at 2.41–2.57 Å
O ×4 at 0.5718 0.0994 0.0933; neighbours 1 S at 1.47 Å, 1 Ca at 2.42 Å, 2 Na at 2.42–2.48 Å
O ×4 at 0.7641 0.1058 0.0853; neighbours 1 S at 1.47 Å, 1 Ca at 2.43 Å, 3 Na at 2.44–2.94 Å
O ×4 at 0.6632 0.8064 0.0835; neighbours 1 S at 1.47 Å, 2 Na at 2.35–2.52 Å, 1 Ca at 2.39 Å
O ×4 at 0.7785 0.8970 0.3043; neighbours 1 P at 1.59 Å, 1 Ta at 1.97 Å, 1 Na at 2.43 Å
O ×4 at 0.6042 0.8769 0.2716; neighbours 1 P at 1.60 Å, 1 Ta at 1.94 Å, 1 Na at 2.43 Å
O ×4 at 0.6806 0.1454 0.2656; neighbours 1 P at 1.61 Å, 1 Ta at 1.94 Å, 2 Na at 2.75–2.86 Å
Volume 777.4 Å³ per formula unit, formation energy -15411 kJ/mol